Crystal structures of MgVOF2 (computed, ±3 kJ/mol)

A) Cm, 58.2 Å³ per formula unit, relative energy 26.9 kJ/mol; a = 9.887 Å, b = 4.035 Å, c = 3.061 Å, β = 107.5 °
   Mg (0.324, 0.000, 0.328): 2 O at 1.96 Å, 4 F at 2.02–2.20 Å
   V (0.999, 0.000, 0.997): 2 O at 2.06 Å, 4 F at 2.16 Å
   O (0.453, 0.000, 0.953): 2 Mg at 1.96 Å, 2 V at 2.06 Å
   F (0.338, 0.500, 0.340): 2 Mg at 2.02 Å, 2 V at 2.16 Å
   F (0.161, 0.000, 0.654): 2 Mg at 2.14–2.20 Å, 2 V at 2.16 Å
B) Amm2, 64.3 Å³ per formula unit, relative energy 0.0 kJ/mol; a = 3.386 Å, b = 4.070 Å, c = 9.329 Å
   Mg (0.000, 0.500, 0.863): 3 F at 1.91–2.04 Å, 2 O at 1.94 Å
   V (0.500, 0.500, 0.520): 2 O at 2.10 Å, 4 F at 2.12–2.16 Å
   O (0.500, 0.500, 0.964): 2 Mg at 1.94 Å, 2 V at 2.10 Å
   F (0.000, 0.500, 0.658): 1 Mg at 1.91 Å, 2 V at 2.12 Å
   F (0.000, 0.000, 0.876): 2 Mg at 2.04 Å, 2 V at 2.16 Å

* * *

Average Li voltages between lowest structures, 0 K (±0.13 V)

| composition without Li | step | Li per unit of it | voltage against Li metal (V) |
| --- | --- | --- | --- |
| VOF2 | VOF2 to LiVOF2 | 0 to 1 | 3.31 |
| VOF3 | VOF3 to LiVOF3 | 0 to 1 | 4.43 |

* * *

Relaxed crystal structure (±0.03 eV per atom)

### VF5
Space group Cc (No. 9), 24 atoms in the conventional cell
Cell: a = 7.438 Å, b = 6.020 Å, c = 7.694 Å, β = 105.44 °
V ×4 at 0.7086 0.2537 0.9572; neighbours 5 F at 1.69–1.73 Å
F ×4 at 0.2971 0.4865 0.9861; neighbours 1 V at 1.73 Å
F ×4 at 0.6218 0.1995 0.1397; neighbours 1 V at 1.73 Å
F ×4 at 0.4004 0.1820 0.3806; neighbours 1 V at 1.73 Å
F ×4 at 0.0259 0.2625 0.2719; neighbours 1 V at 1.69 Å
F ×4 at 0.2118 0.9705 0.5201; neighbours 1 V at 1.73 Å
Volume 83.0 Å³ per formula unit, formation energy -15.39 eV per formula unit

* * *

Crystal structures of LiV2OF7 (±1.7 kcal/mol)

1) Cm, 125.6 Å³ per formula unit, energy above the lowest 0.0 kcal/mol; a = 9.201 Å, b = 5.915 Å, c = 6.354 Å, β = 133.4 °
   Li: 5 F at 1.98–2.21 Å, 1 O at 2.03 Å
   V: 5 F at 1.77–1.98 Å, 1 O at 1.82 Å, 1 V at 2.88 Å
   O: 2 V at 1.82 Å, 1 Li at 2.03 Å
   F: 1 to 2 V at 1.77–1.98 Å, 0 to 1 Li at 1.98–2.21 Å

2) Imm2, 125.6 Å³ per formula unit, energy above the lowest 0.0 kcal/mol; a = 5.916 Å, b = 6.356 Å, c = 6.679 Å
   Li: 5 F at 1.98–2.21 Å, 1 O at 2.03 Å
   V: 5 F at 1.77–1.98 Å, 1 O at 1.82 Å
   O: 2 V at 1.82 Å, 1 Li at 2.03 Å
   F: 1 to 2 V at 1.77–1.98 Å, 0 to 1 Li at 1.98–2.21 Å

3) P1, 137.4 Å³ per formula unit, energy above the lowest 4.4 kcal/mol; a = 4.807 Å, b = 5.537 Å, c = 10.436 Å, α = 89.5 °, β = 82.9 °, γ = 85.3 °
   Li: 4 F at 1.83–1.94 Å
   V: 4 to 5 F at 1.71–2.09 Å, 1 O at 1.65–1.99 Å
   O: 2 V at 1.65–1.99 Å
   F: 1 to 2 V at 1.71–2.09 Å, 0 to 1 Li at 1.83–1.94 Å

* * *

Crystal structures of V2O2F3 (±1.1 kcal/mol)

a) Cc, 79.9 Å³ per formula unit, energy above the lowest 0.0 kcal/mol
   V: 3 O at 1.85–2.04 Å, 3 F at 1.92–2.01 Å, 1 V at 2.84 Å
   V: 3 O at 1.71–2.01 Å, 3 F at 1.91–2.00 Å, 1 V at 2.84 Å
   O: 3 V at 1.85–2.01 Å
   O: 3 V at 1.71–2.04 Å
   F: 2 V at 1.91–2.01 Å
   F: 2 V at 1.92 Å
   F: 2 V at 1.93–2.00 Å
b) Cmcm, 86.2 Å³ per formula unit, energy above the lowest 11.4 kcal/mol
   V: 3 O at 1.86–2.02 Å, 3 F at 1.89–2.00 Å
   O: 3 V at 1.86–2.02 Å
   F: 2 V at 1.95 Å
   F: 2 V at 1.89–2.00 Å

* * *

Relaxed crystal structures (±1.2 kcal/mol per atom)

### LiV3O5F3
Space group Cc (No. 9), 48 atoms in the conventional cell
Cell: a = 8.901 Å, b = 10.899 Å, c = 4.988 Å, β = 91.44 °
Li ×4 at 0.5030 0.3374 0.7408; neighbours 3 F at 1.93–2.04 Å, 3 O at 2.10–2.22 Å
V ×4 at 0.2546 0.0815 0.7105; neighbours 4 O at 1.68–2.04 Å, 2 F at 1.96–2.06 Å
V ×4 at 0.4886 0.8243 0.7180; neighbours 5 O at 1.67–2.01 Å, 1 F at 2.13 Å
V ×4 at 0.7466 0.0802 0.7943; neighbours 3 O at 1.69–2.02 Å, 3 F at 1.96–2.06 Å
O ×4 at 0.3641 0.9405 0.9014; neighbours 3 V at 1.86–2.04 Å
O ×4 at 0.3724 0.6884 0.8886; neighbours 2 V at 1.69–2.01 Å, 1 Li at 2.10 Å
O ×4 at 0.3909 0.1844 0.9295; neighbours 2 V at 1.67–1.96 Å, 1 Li at 2.17 Å
O ×4 at 0.6317 0.6918 0.6226; neighbours 2 V at 1.68–1.99 Å, 1 Li at 2.22 Å
O ×4 at 0.6374 0.9422 0.6030; neighbours 3 V at 1.86–2.02 Å
F ×4 at 0.1371 0.9462 0.5560; neighbours 1 Li at 1.93 Å, 2 V at 1.96–2.06 Å
F ×4 at 0.6102 0.1886 0.5895; neighbours 2 V at 1.96–2.13 Å, 1 Li at 2.04 Å
F ×4 at 0.8634 0.9438 0.9457; neighbours 2 V at 1.96–2.06 Å, 1 Li at 2.00 Å
Volume 120.9 Å³ per formula unit, formation energy -749 kcal/mol

---

### Li8Ti7Nb6O30
Space group P3 (No. 143), 51 atoms in the conventional cell
Cell: a = 5.115 Å, c = 23.671 Å
Li ×1 at 0.0000 0.0000 0.0766; neighbours 6 O at 2.03–2.35 Å
Li ×1 at 0.0000 0.0000 0.3764; neighbours 6 O at 1.97–2.39 Å
Li ×1 at 0.0000 0.0000 0.6321; neighbours 3 O at 1.93 Å
Li ×1 at 0.0000 0.0000 0.9182; neighbours 6 O at 2.02–2.28 Å
Li ×1 at 0.3333 0.6667 0.7944; neighbours 6 O at 1.99–2.01 Å
Li ×1 at 0.3333 0.6667 0.5320; neighbours 3 O at 1.93 Å
Li ×1 at 0.6667 0.3333 0.2082; neighbours 6 O at 1.97–2.05 Å
Li ×1 at 0.6667 0.3333 0.4700; neighbours 6 O at 1.95–2.49 Å
Ti ×1 at 0.3333 0.6667 0.2943; neighbours 6 O at 2.02–2.08 Å, 1 Nb at 2.61 Å
Ti ×1 at 0.3333 0.6667 0.8946; neighbours 6 O at 1.92–2.04 Å, 1 Ti at 2.69 Å
Ti ×1 at 0.3333 0.6667 0.0084; neighbours 6 O at 1.94–2.08 Å, 1 Ti at 2.69 Å
Ti ×1 at 0.3333 0.6667 0.6916; neighbours 6 O at 1.90–2.06 Å
Ti ×1 at 0.6667 0.3333 0.9827; neighbours 6 O at 1.86–2.13 Å
Ti ×1 at 0.6667 0.3333 0.7074; neighbours 6 O at 2.00–2.10 Å, 1 Nb at 2.60 Å
Ti ×1 at 0.6667 0.3333 0.3106; neighbours 6 O at 1.90–2.10 Å
Nb ×1 at 0.3333 0.6667 0.4045; neighbours 6 O at 1.98–2.05 Å, 1 Ti at 2.61 Å
Nb ×1 at 0.0000 0.0000 0.2059; neighbours 6 O at 1.99–2.05 Å
Nb ×1 at 0.0000 0.0000 0.5017; neighbours 6 O at 1.96–1.99 Å
Nb ×1 at 0.0000 0.0000 0.7996; neighbours 6 O at 1.90–2.14 Å
Nb ×1 at 0.6667 0.3333 0.1052; neighbours 6 O at 1.91–2.07 Å
Nb ×1 at 0.6667 0.3333 0.5976; neighbours 6 O at 1.99–2.04 Å, 1 Ti at 2.60 Å
O ×3 at 0.9224 0.6701 0.1521; neighbours 2 Nb at 1.91–1.99 Å, 2 Li at 2.05–2.35 Å
O ×3 at 0.0068 0.6380 0.3503; neighbours 2 Ti at 1.90–2.08 Å, 1 Li at 1.97 Å, 1 Nb at 2.05 Å
O ×3 at 0.0203 0.6789 0.7448; neighbours 2 Ti at 2.00–2.06 Å, 1 Li at 2.01 Å, 1 Nb at 2.14 Å
O ×3 at 0.2929 0.9645 0.4514; neighbours 2 Li at 1.95–2.39 Å, 2 Nb at 1.98 Å
O ×3 at 0.9746 0.3570 0.0457; neighbours 2 Ti at 1.94–2.13 Å, 1 Li at 2.03 Å, 1 Nb at 2.07 Å
O ×3 at 0.3302 0.2956 0.5492; neighbours 2 Li at 1.93–2.49 Å, 2 Nb at 1.96–1.99 Å
O ×3 at 0.3584 0.3747 0.9501; neighbours 3 Ti at 1.86–2.08 Å, 1 Li at 2.02 Å
O ×3 at 0.2557 0.9242 0.8468; neighbours 1 Nb at 1.90 Å, 1 Ti at 1.92 Å, 2 Li at 1.99–2.28 Å
O ×3 at 0.6343 0.6309 0.6507; neighbours 2 Ti at 1.90–2.10 Å, 1 Li at 1.93 Å, 1 Nb at 2.04 Å
O ×3 at 0.3399 0.0208 0.2548; neighbours 1 Li at 1.97 Å, 2 Ti at 2.02–2.10 Å, 1 Nb at 2.05 Å
Volume 536.2 Å³ per formula unit, formation energy -3334 kcal/mol

---

### ZnAl2S4
Space group Pnma (No. 62), 28 atoms in the conventional cell
Cell: a = 12.232 Å, b = 7.151 Å, c = 5.852 Å
Al ×4 at 0.9120 0.2500 0.0875; neighbours 4 S at 2.22–2.26 Å
Al ×4 at 0.0000 0.0000 0.5000; neighbours 6 S at 2.41–2.43 Å
Zn ×4 at 0.7295 0.2500 0.5097; neighbours 6 S at 2.48–2.65 Å
S ×4 at 0.9131 0.2500 0.7078; neighbours 3 Al at 2.22–2.41 Å, 1 Zn at 2.53 Å
S ×4 at 0.5756 0.2500 0.2340; neighbours 3 Al at 2.26–2.43 Å, 1 Zn at 2.48 Å
S ×8 at 0.8385 0.0030 0.2613; neighbours 2 Al at 2.23–2.42 Å, 2 Zn at 2.48–2.65 Å
Volume 128.0 Å³ per formula unit, formation energy -193 kcal/mol

---

### Be2Hf
Space group P6/mmm (No. 191), 3 atoms in the conventional cell
Cell: a = 3.764 Å, c = 3.176 Å
Hf ×1 at 0.0000 0.0000 0.0000; neighbours 12 Be at 2.69 Å, 8 Hf at 3.18–3.76 Å
Be ×2 at 0.3333 0.6667 0.5000; neighbours 3 Be at 2.17 Å, 6 Hf at 2.69 Å
Volume 39.0 Å³ per formula unit, formation energy -14 kcal/mol

* * *

Relaxed crystal structures (±0.05 eV/atom)

LiVF5
Space group Pna2_1 (No. 33), 56 atoms in the conventional cell
Cell: a = 7.665 Å, b = 16.507 Å, c = 5.411 Å
Li ×4 at 0.8930 0.8574 0.7361; neighbours 4 F at 1.81–1.94 Å
Li ×4 at 0.7518 0.4707 0.5661; neighbours 4 F at 1.86–1.99 Å
V ×4 at 0.9749 0.6428 0.7377; neighbours 6 F at 1.77–1.97 Å
V ×4 at 0.8565 0.1224 0.7410; neighbours 6 F at 1.71–1.92 Å
F ×4 at 0.1593 0.3428 0.9335; neighbours 2 V at 1.92–1.96 Å
F ×4 at 0.9644 0.0882 0.0262; neighbours 1 Li at 1.81 Å, 1 V at 1.84 Å
F ×4 at 0.6032 0.8793 0.0089; neighbours 1 V at 1.80 Å, 1 Li at 1.90 Å
F ×4 at 0.7598 0.0232 0.7349; neighbours 1 V at 1.80 Å, 1 Li at 1.99 Å
F ×4 at 0.4363 0.2810 0.7639; neighbours 1 V at 1.71 Å
F ×4 at 0.9173 0.5393 0.7034; neighbours 1 V at 1.77 Å, 1 Li at 1.86 Å
F ×4 at 0.9706 0.7494 0.7664; neighbours 1 V at 1.77 Å, 1 Li at 1.89 Å
F ×4 at 0.6756 0.8591 0.5655; neighbours 1 V at 1.80 Å, 1 Li at 1.91 Å
F ×4 at 0.0465 0.0903 0.5455; neighbours 2 Li at 1.87–1.94 Å, 1 V at 1.88 Å
F ×4 at 0.2391 0.3518 0.4392; neighbours 2 V at 1.91–1.97 Å
Volume 85.6 Å³ per formula unit, formation energy -2.988 eV/atom

LiNiPO4
Space group P2_1/c (No. 14), 84 atoms in the conventional cell
Cell: a = 8.560 Å, b = 7.539 Å, c = 16.426 Å, β = 116.42 °
Li ×4 at 0.2128 0.0041 0.9448; neighbours 4 O at 1.91–2.39 Å
Li ×4 at 0.8547 0.9971 0.5651; neighbours 4 O at 2.01–2.10 Å
Li ×4 at 0.4833 0.8823 0.2366; neighbours 3 O at 1.85–1.91 Å
Ni ×4 at 0.8573 0.6789 0.3883; neighbours 5 O at 1.95–2.35 Å
Ni ×4 at 0.1870 0.8295 0.7730; neighbours 4 O at 1.93–1.98 Å
Ni ×4 at 0.4861 0.6774 0.0848; neighbours 4 O at 1.91–2.03 Å
P ×4 at 0.8693 0.2654 0.4131; neighbours 4 O at 1.53 Å
P ×4 at 0.1998 0.2431 0.7869; neighbours 4 O at 1.53–1.55 Å
P ×4 at 0.4578 0.2668 0.0800; neighbours 4 O at 1.53 Å
O ×4 at 0.0471 0.5615 0.5975; neighbours 1 P at 1.54 Å, 1 Ni at 1.96 Å, 1 Li at 2.06 Å
O ×4 at 0.0921 0.8801 0.6414; neighbours 1 P at 1.54 Å, 1 Ni at 1.98 Å, 1 Li at 2.05 Å
O ×4 at 0.4289 0.7829 0.9676; neighbours 1 P at 1.54 Å, 1 Ni at 1.93 Å, 1 Li at 2.39 Å
O ×4 at 0.2317 0.0603 0.8325; neighbours 1 P at 1.53 Å, 1 Ni at 1.95 Å, 1 Li at 1.97 Å
O ×4 at 0.2557 0.3817 0.8627; neighbours 1 P at 1.53 Å, 1 Li at 2.01 Å, 1 Ni at 2.03 Å
O ×4 at 0.6808 0.7360 0.2612; neighbours 1 P at 1.55 Å, 1 Li at 1.91 Å, 1 Ni at 2.00 Å
O ×4 at 0.9418 0.2089 0.5133; neighbours 1 P at 1.54 Å, 1 Ni at 1.95 Å, 1 Li at 2.10 Å
O ×4 at 0.5787 0.2641 0.1832; neighbours 1 P at 1.54 Å, 1 Li at 1.85 Å, 1 Ni at 1.94 Å
O ×4 at 0.3736 0.4510 0.0528; neighbours 1 P at 1.54 Å, 1 Ni at 1.91 Å, 1 Li at 2.08 Å
O ×4 at 0.0152 0.2662 0.7099; neighbours 1 P at 1.53 Å, 2 Ni at 1.93–2.35 Å
O ×4 at 0.6718 0.2920 0.3759; neighbours 1 P at 1.53 Å, 1 Li at 1.86 Å, 1 Ni at 1.94 Å
O ×4 at 0.3053 0.1378 0.0554; neighbours 1 P at 1.53 Å, 1 Li at 1.91 Å, 1 Ni at 2.01 Å
Volume 79.1 Å³ per formula unit, formation energy -2.197 eV/atom

Mg5Cd
Space group R32 (No. 155), 18 atoms in the conventional cell
Cell: a = 5.431 Å, c = 15.461 Å
Mg ×9 at 0.6633 0.6633 0.0000; neighbours 10 Mg at 3.12–3.17 Å, 2 Cd at 3.14 Å
Mg ×6 at 0.0000 0.0000 0.1668; neighbours 3 Cd at 3.14 Å, 9 Mg at 3.14–3.16 Å
Cd ×3 at 0.3333 0.6667 0.1667; neighbours 12 Mg at 3.14 Å
Volume 131.7 Å³ per formula unit, formation energy -0.029 eV/atom

* * *

Crystal structures of Li2VPO4F (±7 meV/atom)

1) C2, 92.0 Å³ per formula unit, relative energy 31 meV/atom
   Li: 1 F at 1.86–2.11 Å, 3 to 5 O at 1.95–2.46 Å
   V: 2 F at 2.09–2.13 Å, 4 O at 2.10–2.14 Å
   P: 4 O at 1.53 Å
   O: 1 P at 1.53 Å, 2 Li at 1.95–2.46 Å, 1 V at 2.10–2.14 Å
   F: 2 Li at 1.86–2.11 Å, 2 V at 2.09–2.13 Å
2) P2_1/c, 91.3 Å³ per formula unit, relative energy 25 meV/atom
   Li: 4 O at 2.00–2.38 Å, 1 to 2 F at 1.93–2.29 Å
   V: 2 F at 2.05–2.08 Å, 4 O at 2.07–2.21 Å
   P: 4 O at 1.53–1.55 Å
   O: 1 P at 1.53–1.55 Å, 2 Li at 2.00–2.38 Å, 1 V at 2.07–2.21 Å
   F: 2 to 3 Li at 1.93–2.29 Å, 2 V at 2.05–2.08 Å
3) Pbcn, 91.6 Å³ per formula unit, relative energy 41 meV/atom
   Li: 4 O at 1.96–2.26 Å, 2 F at 2.10–2.34 Å
   V: 2 F at 2.04–2.08 Å, 4 O at 2.09–2.18 Å, 1 V at 2.77 Å
   P: 4 O at 1.52–1.55 Å
   O: 1 P at 1.52–1.55 Å, 0 to 2 V at 2.09–2.18 Å, 1 to 3 Li at 1.96–2.26 Å
   F: 2 V at 2.04–2.08 Å, 4 Li at 2.10–2.34 Å
4) Pnma, 91.5 Å³ per formula unit, relative energy 0 meV/atom
   Li: 0 to 1 F at 1.86 Å, 4 O at 2.01–2.25 Å
   V: 4 O at 2.09–2.10 Å, 2 F at 2.10 Å
   P: 4 O at 1.53–1.54 Å
   O: 1 P at 1.53–1.54 Å, 0 to 2 V at 2.09–2.10 Å, 1 to 3 Li at 2.01–2.25 Å
   F: 1 Li at 1.86 Å, 2 V at 2.10 Å

* * *

Crystal structures of LiFeVP2O8F2 (±2 kcal/mol)

A) P1, 168.0 Å³ per formula unit, energy above the lowest 0.0 kcal/mol; a = 5.044 Å, b = 5.253 Å, c = 7.219 Å, α = 109.9 °, β = 105.9 °, γ = 97.1 °
   Li: 1 F at 1.89 Å, 4 O at 2.03–2.13 Å
   V: 4 O at 1.75–1.97 Å, 2 F at 1.88–1.94 Å
   Fe: 4 O at 1.93–2.00 Å, 2 F at 1.95–2.04 Å
   P: 4 O at 1.50–1.59 Å
   O: 1 P at 1.50–1.59 Å, 0 to 1 V at 1.75–1.97 Å, 0 to 1 Fe at 1.93–2.00 Å, 0 to 1 Li at 2.03–2.13 Å
   F: 0 to 1 Li at 1.89 Å, 1 V at 1.88–1.94 Å, 1 Fe at 1.95–2.04 Å

B) P1, 174.2 Å³ per formula unit, energy above the lowest 153.1 kcal/mol; a = 5.213 Å, b = 6.193 Å, c = 6.202 Å, α = 79.5 °, β = 67.7 °, γ = 70.4 °
   Li: 2 F at 1.86–1.96 Å, 2 O at 1.91–2.10 Å
   V: 6 O at 1.80–2.26 Å, 1 F at 2.06 Å
   Fe: 2 F at 1.81–1.98 Å, 4 O at 1.99–2.31 Å
   P: 3 O at 1.48–1.57 Å, 1 P at 2.19 Å
   O: 0 to 1 O at 1.41 Å, 0 to 1 V at 1.80–2.26 Å, 0 to 1 P at 1.48–1.57 Å, 0 to 1 Fe at 1.99–2.31 Å, 0 to 1 Li at 1.91–2.10 Å
   F: 1 Fe at 1.81–1.98 Å, 1 Li at 1.86–1.96 Å, 0 to 1 V at 2.06 Å

* * *

Crystal structures of LiVSO4F3 (±7 meV/atom)

a) Pna2_1, 131.1 Å³ per formula unit, relative energy 35 meV/atom; a = 7.059 Å, b = 7.347 Å, c = 10.112 Å
   Li: 2 O at 1.87–2.12 Å, 2 F at 2.00–2.09 Å
   V: 4 F at 1.70–1.94 Å, 2 O at 1.85–1.99 Å
   S: 4 O at 1.42–1.55 Å
   O: 1 S at 1.42–1.55 Å, 0 to 1 V at 1.85–1.99 Å, 0 to 1 Li at 1.87–2.12 Å
   F: 1 to 2 V at 1.70–1.94 Å, 0 to 2 Li at 2.00–2.09 Å

b) P1, 125.4 Å³ per formula unit, relative energy 0 meV/atom; a = 7.053 Å, b = 7.077 Å, c = 10.109 Å, α = 84.2 °, β = 89.6 °, γ = 88.4 °
   Li: 2 to 4 O at 1.88–2.30 Å, 1 to 2 F at 1.81–2.18 Å
   V: 4 F at 1.70–1.98 Å, 2 O at 1.84–2.01 Å
   S: 4 O at 1.42–1.55 Å
   O: 1 S at 1.42–1.55 Å, 0 to 1 V at 1.84–2.01 Å, 0 to 2 Li at 1.88–2.30 Å
   F: 1 to 2 V at 1.70–1.98 Å, 0 to 2 Li at 1.81–2.18 Å

c) Pc, 143.8 Å³ per formula unit, relative energy 15 meV/atom; a = 7.070 Å, b = 10.493 Å, c = 7.758 Å, β = 91.7 °
   Li: 1 F at 1.79–1.83 Å, 2 to 3 O at 1.87–2.11 Å
   V: 4 F at 1.70–1.93 Å, 2 O at 1.91–1.94 Å
   S: 4 O at 1.43–1.53 Å
   O: 1 S at 1.43–1.53 Å, 0 to 1 V at 1.91–1.94 Å, 0 to 1 Li at 1.87–2.11 Å
   F: 0 to 1 Li at 1.79–1.83 Å, 1 to 2 V at 1.70–1.93 Å